Reactions of solids, 0 K (computed)

2 B2O3 + CoO -> CoB4O7
Formation energies (kJ/mol): B2O3 -1295; CoO -232; CoB4O7 -2889.
ΔE = 1×(-2889) − 2×(-1295) − 1×(-232) = -67 ± 19 kJ/mol

2 PbO + Rb2O -> Rb2Pb2O3
Formation energies (kJ/mol): PbO -217.4; Rb2O -324.0; Rb2Pb2O3 -918.7.
ΔE = 1×(-918.7) − 2×(-217.4) − 1×(-324.0) ≈ -160 ± 11 kJ/mol

Nb2O5 + 4 MnO -> Mn4Nb2O9
Formation energies (kJ/mol): Nb2O5 -1919; MnO -394; Mn4Nb2O9 -3618.
ΔE = 1×(-3618) − 1×(-1919) − 4×(-394) = -123 ± 20 kJ/mol

MnS + 2 Er2S3 -> Er4MnS7
Formation energies (kJ/mol): MnS -218.6; Er2S3 -1155.7; Er4MnS7 -2517.3.
ΔE = 1×(-2517.3) − 1×(-218.6) − 2×(-1155.7) ≈ 13 ± 30 kJ/mol

2 KI + NdI3 -> K2NdI5
Formation energies (kJ/mol): KI -329; NdI3 -594; K2NdI5 -1310.
ΔE = 1×(-1310) − 2×(-329) − 1×(-594) = -58 ± 6 kJ/mol

2 PbO + Cs2O -> Cs2Pb2O3
Formation energies (kJ/mol): PbO -217.4; Cs2O -339.2; Cs2Pb2O3 -923.8.
ΔE = 1×(-923.8) − 2×(-217.4) − 1×(-339.2) ≈ -150 ± 11 kJ/mol

4 NaCl + LiCl -> Na4LiCl5
Formation energies (kJ/mol): NaCl -412.79; LiCl -410.03; Na4LiCl5 -2048.71.
ΔE = 1×(-2048.71) − 4×(-412.79) − 1×(-410.03) ≈ 12 ± 7 kJ/mol

2 P3N5 + Be3N2 -> 3 BeP2N4
Formation energies (kJ/mol): P3N5 -245.1; Be3N2 -601.0; BeP2N4 -541.7.
ΔE = 3×(-541.7) − 2×(-245.1) − 1×(-601.0) ≈ -534 ± 70 kJ/mol

Tl2S + 5 As2S3 -> 2 TlAs5S8
Formation energies (kJ/mol): Tl2S -84; As2S3 -88; TlAs5S8 -279.
ΔE = 2×(-279) − 1×(-84) − 5×(-88) = -34 ± 60 kJ/mol

In2Se3 + 3 CdSe -> Cd3In2Se6
Formation energies (kJ/mol): In2Se3 -318.0; CdSe -145.3; Cd3In2Se6 -751.1.
ΔE = 1×(-751.1) − 1×(-318.0) − 3×(-145.3) ≈ 3 ± 30 kJ/mol